Relaxed crystal structures (computed, ±3 kJ/mol per atom)

### Ba3SrTa2O9
Space group P6_3/m (No. 176), 30 atoms in the conventional cell
Cell: a = 6.048 Å, c = 15.408 Å
Ba ×2 at 0.0000 0.0000 0.2500; neighbours 12 O at 2.76–3.31 Å
Ba ×4 at 0.3333 0.6667 0.1201; neighbours 9 O at 2.67–3.42 Å
Sr ×2 at 0.0000 0.0000 0.0000; neighbours 6 O at 2.43 Å
Ta ×4 at 0.3333 0.6667 0.8456; neighbours 6 O at 1.89–2.13 Å
O ×6 at 0.5673 0.0434 0.2500; neighbours 2 Ta at 2.13 Å, 4 Ba at 2.76–3.31 Å
O ×12 at 0.7614 0.6468 0.0988; neighbours 1 Ta at 1.89 Å, 1 Sr at 2.43 Å, 3 Ba at 2.67–3.42 Å
Volume 244.0 Å³ per formula unit, formation energy -4809 kJ/mol

### Ba3SrTa2O9
Space group P-3m1 (No. 164), 15 atoms in the conventional cell
Cell: a = 5.933 Å, c = 7.530 Å
Ba ×2 at 0.3333 0.6667 0.6884; neighbours 12 O at 2.90–3.33 Å
Ba ×1 at 0.0000 0.0000 0.0000; neighbours 12 O at 2.91–2.97 Å
Sr ×1 at 0.0000 0.0000 0.5000; neighbours 6 O at 2.36 Å
Ta ×2 at 0.3333 0.6667 0.1649; neighbours 6 O at 1.90–2.12 Å
O ×3 at 0.5000 0.5000 0.0000; neighbours 2 Ta at 2.12 Å, 4 Ba at 2.90–2.97 Å
O ×6 at 0.8224 0.1776 0.6995; neighbours 1 Ta at 1.90 Å, 1 Sr at 2.36 Å, 4 Ba at 2.91–3.33 Å
Volume 229.5 Å³ per formula unit, formation energy -4811 kJ/mol

### BaSrTbTiO6
Space group C2/c (No. 15), 40 atoms in the conventional cell
Cell: a = 8.159 Å, b = 8.200 Å, c = 8.150 Å, β = 90.03 °
Ba ×4 at 0.5000 0.9975 0.7500; neighbours 12 O at 2.78–3.14 Å
Sr ×4 at 0.5000 0.4959 0.7500; neighbours 12 O at 2.67–3.12 Å
Tb ×4 at 0.7500 0.7500 0.0000; neighbours 6 O at 2.14 Å
Ti ×4 at 0.7500 0.2500 0.0000; neighbours 6 O at 1.96 Å
O ×8 at 0.5106 0.2612 0.0284; neighbours 1 Ti at 1.97 Å, 1 Tb at 2.14 Å, 2 Sr at 2.69–2.98 Å, 2 Ba at 2.79–3.14 Å
O ×8 at 0.2564 0.0105 0.5005; neighbours 1 Ti at 1.96 Å, 1 Tb at 2.14 Å, 2 Ba at 2.84 Å, 2 Sr at 2.92 Å
O ×8 at 0.7210 0.2553 0.7607; neighbours 1 Ti at 1.97 Å, 1 Tb at 2.14 Å, 2 Sr at 2.67–3.12 Å, 2 Ba at 2.78–3.02 Å
Volume 136.3 Å³ per formula unit, formation energy -3253 kJ/mol

### BaSrTbVO6
Space group F-43m (No. 216), 40 atoms in the conventional cell
Cell: a = 8.184 Å
Ba ×4 at 0.2500 0.7500 0.7500; neighbours 12 O at 2.90 Å
Sr ×4 at 0.2500 0.7500 0.2500; neighbours 12 O at 2.90 Å
Tb ×4 at 0.5000 0.0000 0.0000; neighbours 6 O at 2.21 Å
V ×4 at 0.5000 0.5000 0.0000; neighbours 6 O at 1.88 Å
O ×24 at 0.2702 0.5000 0.0000; neighbours 1 V at 1.88 Å, 1 Tb at 2.21 Å, 2 Sr at 2.90 Å, 2 Ba at 2.90 Å
Volume 137.0 Å³ per formula unit, formation energy -3032 kJ/mol

Relaxed crystal structures (±0.7 kcal/mol per atom)

BaSrTbWO6
Space group F-43m (No. 216), 40 atoms in the conventional cell
Cell: a = 8.349 Å
Ba ×4 at 0.2500 0.7500 0.2500; neighbours 12 O at 2.95 Å
Sr ×4 at 0.2500 0.7500 0.7500; neighbours 12 O at 2.95 Å
Tb ×4 at 0.0000 0.0000 0.0000; neighbours 6 O at 2.22 Å
W ×4 at 0.0000 0.5000 0.0000; neighbours 6 O at 1.96 Å
O ×24 at 0.2657 0.0000 0.0000; neighbours 1 W at 1.96 Å, 1 Tb at 2.22 Å, 2 Sr at 2.95 Å, 2 Ba at 2.95 Å
Volume 145.5 Å³ per formula unit, formation energy -710 kcal/mol
Same arrangement of atoms: SrMgNdWO6, BaInZrNbO6, BaSrSmFeO6, BaNdEuWO6

BaSrTbWO6
Space group P2/c (No. 13), 40 atoms in the conventional cell
Cell: a = 8.248 Å, b = 8.404 Å, c = 11.702 Å, β = 134.75 °
Ba ×2 at 0.5000 0.7496 0.7500; neighbours 12 O at 2.75–3.11 Å
Ba ×2 at 0.0000 0.2470 0.2500; neighbours 12 O at 2.77–3.23 Å
Sr ×2 at 0.5000 0.7473 0.2500; neighbours 10 O at 2.68–3.34 Å
Sr ×2 at 0.0000 0.2491 0.7500; neighbours 12 O at 2.54–3.17 Å
Tb ×2 at 0.0000 0.5000 0.5000; neighbours 6 O at 2.22–2.27 Å
Tb ×2 at 0.5000 0.0000 0.0000; neighbours 6 O at 2.23–2.26 Å
W ×2 at 0.0000 0.0000 0.0000; neighbours 6 O at 1.94–1.99 Å
W ×2 at 0.5000 0.5000 0.5000; neighbours 6 O at 1.94–2.00 Å
O ×4 at 0.0286 0.7649 0.0007; neighbours 1 W at 1.99 Å, 1 Tb at 2.24 Å, 2 Sr at 2.77–3.09 Å, 2 Ba at 2.77–3.10 Å
O ×4 at 0.5285 0.7356 0.4989; neighbours 1 W at 2.00 Å, 1 Tb at 2.24 Å, 2 Sr at 2.75–3.10 Å, 2 Ba at 2.77–3.11 Å
O ×4 at 0.7307 0.0036 0.7694; neighbours 1 W at 1.94 Å, 1 Tb at 2.26 Å, 2 Sr at 2.73–3.16 Å, 2 Ba at 2.76–3.18 Å
O ×4 at 0.6958 0.4962 0.7360; neighbours 1 W at 1.99 Å, 1 Tb at 2.22 Å, 2 Sr at 2.68–3.17 Å, 2 Ba at 2.75–3.23 Å
O ×4 at 0.8044 0.9692 0.0394; neighbours 1 W at 1.98 Å, 1 Tb at 2.23 Å, 1 Sr at 2.54 Å, 2 Ba at 2.92–3.03 Å
O ×4 at 0.7684 0.5287 0.0390; neighbours 1 W at 1.94 Å, 1 Tb at 2.27 Å, 2 Sr at 2.57–3.34 Å, 2 Ba at 2.95–3.04 Å
Volume 144.0 Å³ per formula unit, formation energy -714 kcal/mol

BaSr3Ti4O12
Space group P4/mmm (No. 123), 20 atoms in the conventional cell
Cell: a = 3.910 Å, c = 15.637 Å
Ba ×1 at 0.5000 0.5000 0.0000; neighbours 12 O at 2.76–2.82 Å
Sr ×2 at 0.5000 0.5000 0.2523; neighbours 12 O at 2.73–2.76 Å
Sr ×1 at 0.5000 0.5000 0.5000; neighbours 12 O at 2.75 Å
Ti ×2 at 0.0000 0.0000 0.1285; neighbours 6 O at 1.93–2.01 Å
Ti ×2 at 0.0000 0.0000 0.3761; neighbours 6 O at 1.94–1.95 Å
O ×4 at 0.5000 0.0000 0.1300; neighbours 2 Ti at 1.96 Å, 2 Sr at 2.73 Å, 2 Ba at 2.82 Å
O ×4 at 0.5000 0.0000 0.3761; neighbours 2 Ti at 1.95 Å, 4 Sr at 2.75 Å
O ×1 at 0.0000 0.0000 0.0000; neighbours 2 Ti at 2.01 Å, 4 Ba at 2.76 Å
O ×2 at 0.0000 0.0000 0.2521; neighbours 2 Ti at 1.93 Å, 4 Sr at 2.76 Å
O ×1 at 0.0000 0.0000 0.5000; neighbours 2 Ti at 1.94 Å, 4 Sr at 2.76 Å
Volume 239.0 Å³ per formula unit, formation energy -1598 kcal/mol

Ba3Sr5Ti8O24
Space group P4/mmm (No. 123), 40 atoms in the conventional cell
Cell: a = 7.840 Å, c = 7.839 Å
Ba ×2 at 0.0000 0.5000 0.0000; neighbours 12 O at 2.77–2.81 Å
Ba ×1 at 0.5000 0.5000 0.0000; neighbours 12 O at 2.81 Å
Sr ×2 at 0.0000 0.5000 0.5000; neighbours 12 O at 2.73–2.77 Å
Sr ×1 at 0.5000 0.5000 0.5000; neighbours 12 O at 2.74–2.79 Å
Sr ×1 at 0.0000 0.0000 0.5000; neighbours 12 O at 2.73–2.76 Å
Sr ×1 at 0.0000 0.0000 0.0000; neighbours 12 O at 2.74–2.78 Å
Ti ×8 at 0.2488 0.7512 0.7465; neighbours 6 O at 1.93–1.99 Å
O ×8 at 0.2491 0.5000 0.7431; neighbours 2 Ti at 1.97 Å, 2 Sr at 2.73 Å, 2 Ba at 2.81 Å
O ×8 at 0.2474 0.0000 0.7451; neighbours 2 Ti at 1.95 Å, 3 Sr at 2.73–2.78 Å, 1 Ba at 2.81 Å
O ×4 at 0.2487 0.7513 0.5000; neighbours 2 Ti at 1.93 Å, 4 Sr at 2.76–2.79 Å
O ×4 at 0.2468 0.7532 0.0000; neighbours 2 Ti at 1.99 Å, 1 Sr at 2.74 Å, 3 Ba at 2.77–2.81 Å
Volume 481.9 Å³ per formula unit, formation energy -3191 kcal/mol